Relaxed crystal structures (computed, from a machine-learned potential, ±1.2 kcal/mol per atom)

### Mg2CrIr5B2
Space group P4/mbm (No. 127), 20 atoms in the conventional cell
Cell: a = 9.392 Å, c = 2.894 Å
Mg ×4 at 0.8231 0.3231 0.0000; neighbours 1 B at 2.64 Å, 10 Ir at 2.76–2.92 Å, 2 Mg at 2.89 Å, 2 Cr at 3.46 Å
Cr ×2 at 0.5000 0.5000 0.0000; neighbours 8 Ir at 2.57 Å, 2 Cr at 2.89 Å, 4 Mg at 3.46 Å
B ×4 at 0.6244 0.1244 0.0000; neighbours 6 Ir at 2.15–2.20 Å, 1 Mg at 2.64 Å
Ir ×2 at 0.5000 0.0000 0.5000; neighbours 4 B at 2.20 Å, 6 Ir at 2.76–2.89 Å, 4 Mg at 2.76 Å
Ir ×8 at 0.7150 0.5708 0.5000; neighbours 2 B at 2.15 Å, 2 Cr at 2.57 Å, 6 Ir at 2.76–3.01 Å, 4 Mg at 2.80–2.92 Å
Volume 127.7 Å³ per formula unit, formation energy -84 kcal/mol

### Ba8SrB6N12
Space group Pm-3m (No. 221), 27 atoms in the conventional cell
Cell: a = 7.933 Å
Ba ×8 at 0.7382 0.7382 0.2618; neighbours 6 N at 2.77–2.99 Å
Sr ×1 at 0.0000 0.0000 0.0000; neighbours 6 N at 2.61 Å
B ×3 at 0.5000 0.0000 0.0000; neighbours 2 N at 1.35 Å
B ×3 at 0.0000 0.5000 0.5000; neighbours 2 N at 1.34 Å
N ×6 at 0.5000 0.5000 0.1692; neighbours 1 B at 1.34 Å, 4 Ba at 2.77 Å
N ×6 at 0.0000 0.0000 0.6705; neighbours 1 B at 1.35 Å, 1 Sr at 2.61 Å, 4 Ba at 2.99 Å
Volume 499.2 Å³ per formula unit, formation energy -728 kcal/mol

### YCo4B
Space group P-6m2 (No. 187), 6 atoms in the conventional cell
Cell: a = 4.991 Å, c = 3.491 Å
Y ×1 at 0.3333 0.6667 0.5000; neighbours 15 Co at 2.88–3.05 Å, 3 B at 2.88 Å, 2 Y at 3.49 Å
Co ×3 at 0.3512 0.1756 0.0000; neighbours 2 B at 2.21 Å, 6 Co at 2.31–2.63 Å, 4 Y at 3.05 Å
Co ×1 at 0.0000 0.0000 0.5000; neighbours 6 Co at 2.31 Å, 3 Y at 2.88 Å
B ×1 at 0.6667 0.3333 0.5000; neighbours 6 Co at 2.21 Å, 3 Y at 2.88 Å
Volume 75.3 Å³ per formula unit, formation energy -18 kcal/mol

### CaThBr6
Space group Pmma (No. 51), 16 atoms in the conventional cell
Cell: a = 9.028 Å, b = 4.210 Å, c = 12.039 Å
Ca ×2 at 0.2500 0.0000 0.7684; neighbours 8 Br at 2.93–3.08 Å
Th ×2 at 0.2500 0.5000 0.2401; neighbours 9 Br at 2.93–3.64 Å
Br ×2 at 0.2500 0.5000 0.9373; neighbours 2 Ca at 2.93 Å, 1 Th at 3.64 Å
Br ×4 at 0.0664 0.0000 0.1351; neighbours 2 Th at 2.96 Å, 1 Ca at 3.08 Å
Br ×2 at 0.2500 0.0000 0.4097; neighbours 2 Th at 2.93 Å
Br ×4 at 0.0557 0.5000 0.6542; neighbours 1 Th at 3.04 Å, 2 Ca at 3.07 Å
Volume 228.8 Å³ per formula unit, formation energy -378 kcal/mol

### LuCo2
Space group Fd-3m (No. 227), 24 atoms in the conventional cell, origin choice 2
Cell: a = 7.094 Å
Lu ×8 at 0.1250 0.6250 0.1250; neighbours 12 Co at 2.94 Å, 4 Lu at 3.07 Å
Co ×16 at 0.7500 0.0000 0.7500; neighbours 6 Co at 2.51 Å, 6 Lu at 2.94 Å
Volume 44.6 Å³ per formula unit, formation energy -18 kcal/mol

### DyPtF7
Space group P2_1/c (No. 14), 36 atoms in the conventional cell
Cell: a = 8.790 Å, b = 5.422 Å, c = 11.845 Å, β = 117.89 °
Dy ×4 at 0.1878 0.7607 0.7639; neighbours 8 F at 2.17–2.36 Å
Pt ×4 at 0.7276 0.7574 0.9575; neighbours 6 F at 1.92 Å
F ×4 at 0.2930 0.4345 0.9135; neighbours 1 Pt at 1.93 Å, 1 Dy at 2.36 Å
F ×4 at 0.7238 0.4398 0.5417; neighbours 1 Pt at 1.93 Å, 1 Dy at 2.27 Å
F ×4 at 0.4804 0.7727 0.8606; neighbours 1 Pt at 1.93 Å, 1 Dy at 2.27 Å
F ×4 at 0.9748 0.7544 0.0506; neighbours 1 Pt at 1.92 Å, 1 Dy at 2.34 Å
F ×4 at 0.2753 0.9617 0.6332; neighbours 1 Pt at 1.92 Å, 1 Dy at 2.30 Å
F ×4 at 0.2569 0.0563 0.1751; neighbours 1 Pt at 1.93 Å, 1 Dy at 2.24 Å
F ×4 at 0.0346 0.4029 0.2308; neighbours 2 Dy at 2.17–2.19 Å
Volume 124.7 Å³ per formula unit, formation energy -566 kcal/mol